# Mixtures of solids and their lowest-energy products at 0 K (computed)

B2S3 + PdS2: no products of lower energy found
GeI2 + BaI2: no products of lower energy found
SrS + MgS: no products of lower energy found
7 EuCl3 + 3 Nb ⟶ 7 EuCl2 + Nb3Cl7   -168 ± 14 kcal/mol
CoF3 + GaF3: no products of lower energy found
BaBr2 + LiBr: no products of lower energy found
3 OsS2 + 4 Ga ⟶ 3 Os + 2 Ga2S3   -100 ± 10 kcal/mol
OsBr4 + AuBr3: no products of lower energy found

B2S3 + 3 Be -> 2 B + 3 BeS   -119 ± 6 kcal/mol
3 Np2S5 + 5 Pm2S3 -> 2 Np3S5 + 10 PmS2   -66 ± 20 kcal/mol
3 EuBr2 + AuBr3 -> Au + 3 EuBr3   -15 ± 6 kcal/mol
3 CoS + 2 Tb -> 3 Co + Tb2S3   -217 ± 6 kcal/mol
ThO2 + H2O: no products of lower energy found
MgCl2 + 2 Na -> Mg + 2 NaCl   -44 ± 2 kcal/mol